# Crystal structures (computed, ±5 kJ/mol per atom)

Zn2H10Cl4O5
Space group P2_1/c (No. 14), 84 atoms in the conventional cell
Cell: a = 7.291 Å, b = 9.722 Å, c = 14.891 Å, β = 104.24 °
Zn ×4 at 0.3762 0.7568 0.6619; neighbours 5 O at 2.05–2.12 Å, 1 Cl at 2.48 Å
Zn ×4 at 0.8903 0.7560 0.8595; neighbours 4 Cl at 2.26–2.29 Å
H ×4 at 0.2940 0.5945 0.5125; neighbours 1 O at 0.97 Å
H ×4 at 0.5017 0.6442 0.5300; neighbours 1 O at 0.97 Å
H ×4 at 0.0125 0.8380 0.6132; neighbours 1 O at 0.97 Å
H ×4 at 0.0096 0.6774 0.6172; neighbours 1 O at 0.97 Å
H ×4 at 0.4053 0.0169 0.5904; neighbours 1 O at 0.97 Å
H ×4 at 0.2813 0.9233 0.5161; neighbours 1 O at 0.97 Å
H ×4 at 0.2698 0.5674 0.7763; neighbours 1 O at 0.97 Å
H ×4 at 0.4435 0.5157 0.7398; neighbours 1 O at 0.97 Å
H ×4 at 0.2751 0.9225 0.7931; neighbours 1 O at 0.97 Å
H ×4 at 0.4603 0.8410 0.8322; neighbours 1 O at 0.98 Å
Cl ×4 at 0.7263 0.7614 0.7068; neighbours 2 Zn at 2.29–2.48 Å
Cl ×4 at 0.0734 0.9479 0.8847; neighbours 1 Zn at 2.27 Å
Cl ×4 at 0.6727 0.7494 0.9446; neighbours 1 Zn at 2.26 Å
Cl ×4 at 0.0754 0.5661 0.8794; neighbours 1 Zn at 2.26 Å
O ×4 at 0.4059 0.6163 0.5614; neighbours 2 H at 0.97 Å, 1 Zn at 2.08 Å
O ×4 at 0.0875 0.7561 0.6117; neighbours 2 H at 0.97 Å, 1 Zn at 2.05 Å
O ×4 at 0.3785 0.9214 0.5741; neighbours 2 H at 0.97 Å, 1 Zn at 2.07 Å
O ×4 at 0.3767 0.5968 0.7532; neighbours 2 H at 0.97 Å, 1 Zn at 2.07 Å
O ×4 at 0.3880 0.8881 0.7767; neighbours 2 H at 0.97 Å, 1 Zn at 2.12 Å
Volume 255.8 Å³ per formula unit, formation energy -2486 kJ/mol

ZnH4Cl2O6
Space group P2_1/c (No. 14), 26 atoms in the conventional cell
Cell: a = 6.322 Å, b = 6.814 Å, c = 8.619 Å, β = 132.38 °
Zn ×2 at 0.5000 0.5000 0.0000; neighbours 6 O at 2.03–2.12 Å
H ×4 at 0.2929 0.0820 0.1094; neighbours 1 O at 0.98 Å
H ×4 at 0.7600 0.3581 0.3895; neighbours 1 O at 0.98 Å
Cl ×4 at 0.1497 0.3897 0.2403; neighbours 2 O at 1.57 Å
O ×4 at 0.2773 0.2642 0.4408; neighbours 1 Cl at 1.58 Å, 1 Zn at 2.12 Å
O ×4 at 0.8275 0.3363 0.0504; neighbours 1 Cl at 1.57 Å, 1 Zn at 2.12 Å
O ×4 at 0.7010 0.4791 0.3081; neighbours 2 H at 0.98 Å, 1 Zn at 2.03 Å
Volume 137.2 Å³ per formula unit, formation energy -920 kJ/mol